# Crystal structures (computed, ±3 kJ/mol per atom)

Sr2Ti6N2O11
Space group Cm (No. 8), 42 atoms in the conventional cell
Cell: a = 14.758 Å, b = 3.847 Å, c = 9.171 Å, β = 98.94 °
Sr ×2 at 0.9578 0.5000 0.2195; neighbours 10 O at 2.55–3.21 Å, 1 N at 3.10 Å
Sr ×2 at 0.5502 0.0000 0.7591; neighbours 10 O at 2.59–3.32 Å, 1 N at 3.24 Å
Ti ×2 at 0.8824 0.0000 0.9018; neighbours 4 O at 1.86–2.13 Å, 2 N at 1.95 Å
Ti ×2 at 0.8302 0.0000 0.5622; neighbours 4 O at 1.85–2.29 Å, 2 N at 2.00 Å
Ti ×2 at 0.7675 0.0000 0.2353; neighbours 6 O at 1.75–2.15 Å
Ti ×2 at 0.7468 0.5000 0.7684; neighbours 2 N at 1.88–2.00 Å, 4 O at 1.93–2.23 Å
Ti ×2 at 0.6656 0.5000 0.4460; neighbours 5 O at 1.78–2.36 Å, 1 N at 2.09 Å
Ti ×2 at 0.6232 0.5000 0.0880; neighbours 6 O at 1.83–2.12 Å
N ×2 at 0.8603 0.5000 0.8947; neighbours 3 Ti at 1.88–1.95 Å, 2 Sr at 3.10–3.24 Å
N ×2 at 0.7953 0.5000 0.5765; neighbours 4 Ti at 2.00–2.09 Å
O ×2 at 0.9320 0.0000 0.7123; neighbours 2 Ti at 1.87–1.99 Å, 2 Sr at 2.59 Å
O ×2 at 0.8752 0.0000 0.3850; neighbours 2 Ti at 1.85–1.93 Å, 2 Sr at 2.84 Å
O ×2 at 0.8385 0.0000 0.0987; neighbours 2 Ti at 1.75–2.01 Å, 2 Sr at 2.72 Å
O ×2 at 0.7427 0.5000 0.2385; neighbours 4 Ti at 1.96–2.36 Å, 1 Sr at 3.21 Å
O ×2 at 0.7534 0.0000 0.7612; neighbours 4 Ti at 1.93–2.29 Å, 1 Sr at 2.99 Å
O ×2 at 0.6995 0.0000 0.4263; neighbours 4 Ti at 2.00–2.15 Å
O ×2 at 0.6404 0.0000 0.1147; neighbours 3 Ti at 1.95–2.02 Å, 2 Sr at 3.00–3.32 Å
O ×2 at 0.6543 0.5000 0.9030; neighbours 2 Ti at 1.83–1.98 Å, 2 Sr at 2.68 Å
O ×2 at 0.6156 0.5000 0.6101; neighbours 2 Ti at 1.78–2.23 Å, 2 Sr at 2.63 Å
O ×2 at 0.5691 0.5000 0.2888; neighbours 2 Ti at 1.86–2.12 Å, 2 Sr at 2.55 Å
O ×2 at 0.9999 0.0000 0.0099; neighbours 2 Ti at 1.85 Å, 4 Sr at 2.85–3.17 Å
Volume 257.2 Å³ per formula unit, formation energy -6132 kJ/mol

Sr51W12N56O3
Space group P1 (No. 1), 122 atoms in the conventional cell
Cell: a = 11.095 Å, b = 13.056 Å, c = 16.751 Å, α = 102.86 °, β = 95.76 °, γ = 109.33 °
Sr: neighbours 4 to 7 N at 2.41–3.44 Å, 0 to 2 O at 2.44–2.73 Å
W: neighbours 4 N at 1.80–1.95 Å
N: neighbours 0 to 1 W at 1.80–1.95 Å, 2 to 6 Sr at 2.41–3.44 Å, 0 to 1 O at 1.51 Å
O: neighbours 0 to 1 N at 1.51 Å, 5 to 6 Sr at 2.44–2.73 Å
Volume 2191.8 Å³ per formula unit, formation energy -12233 kJ/mol

SrWNO2
Space group P4/mmm (No. 123), 5 atoms in the conventional cell
Cell: a = 3.958 Å, c = 3.959 Å
Sr ×1 at 0.0000 0.0000 0.5000; neighbours 4 N at 2.80 Å, 8 O at 2.80 Å
W ×1 at 0.5000 0.5000 0.0000; neighbours 4 O at 1.98 Å, 2 N at 1.98 Å
N ×1 at 0.5000 0.5000 0.5000; neighbours 2 W at 1.98 Å, 4 Sr at 2.80 Å
O ×2 at 0.0000 0.5000 0.0000; neighbours 2 W at 1.98 Å, 4 Sr at 2.80 Å
Volume 62.0 Å³ per formula unit, formation energy -991 kJ/mol

* * *

TaN3O8
Space group P1 (No. 1), 12 atoms in the conventional cell
Cell: a = 4.161 Å, b = 6.432 Å, c = 7.846 Å, α = 102.81 °, β = 102.18 °, γ = 101.37 °
Ta ×1 at 0.0462 0.9676 0.9975; neighbours 9 O at 1.93–2.85 Å
N ×1 at 0.2829 0.2161 0.3952; neighbours 2 O at 1.16–1.48 Å
N ×1 at 0.8077 0.7132 0.4444; neighbours 1 N at 1.10 Å
N ×1 at 0.6479 0.6398 0.3047; neighbours 1 N at 1.10 Å
O ×1 at 0.7611 0.1508 0.0754; neighbours 1 O at 1.51 Å, 2 Ta at 1.93–2.85 Å
O ×1 at 0.9661 0.6335 0.9883; neighbours 1 O at 1.33 Å, 1 Ta at 2.09 Å
O ×1 at 0.2796 0.0223 0.2519; neighbours 1 N at 1.48 Å, 1 Ta at 1.95 Å
O ×1 at 0.0649 0.1036 0.7846; neighbours 1 O at 1.34 Å, 1 Ta at 2.06 Å
O ×1 at 0.5394 0.9247 0.9700; neighbours 1 O at 1.51 Å, 2 Ta at 2.03–2.17 Å
O ×1 at 0.8986 0.6530 0.8198; neighbours 1 O at 1.33 Å, 1 Ta at 2.08 Å
O ×1 at 0.4498 0.2173 0.5338; neighbours 1 N at 1.16 Å
O ×1 at 0.2560 0.2583 0.9347; neighbours 1 O at 1.34 Å, 1 Ta at 2.11 Å
Volume 193.5 Å³ per formula unit, formation energy -641 kJ/mol

TaNO
Space group P2_1/c (No. 14), 12 atoms in the conventional cell
Cell: a = 4.957 Å, b = 5.022 Å, c = 5.168 Å, β = 99.60 °
Ta ×4 at 0.7929 0.4542 0.2152; neighbours 3 O at 2.00–2.15 Å, 4 N at 2.05–2.16 Å
N ×4 at 0.9427 0.7437 0.4792; neighbours 4 Ta at 2.05–2.16 Å
O ×4 at 0.5631 0.3260 0.8470; neighbours 3 Ta at 2.00–2.15 Å
Volume 31.7 Å³ per formula unit, formation energy -600 kJ/mol

TaNO
Space group Cm (No. 8), 18 atoms in the conventional cell
Cell: a = 5.792 Å, b = 11.931 Å, c = 3.561 Å, β = 90.82 °
Ta ×4 at 0.9827 0.3327 0.0030; neighbours 3 N at 1.89–2.17 Å, 2 O at 1.91 Å
Ta ×2 at 0.6029 0.5000 0.9947; neighbours 2 O at 1.93 Å, 3 N at 1.95–2.08 Å
N ×2 at 0.9392 0.5000 0.9983; neighbours 3 Ta at 1.95–2.01 Å
N ×4 at 0.1563 0.1720 0.0003; neighbours 3 Ta at 1.89–2.17 Å
O ×4 at 0.6033 0.1586 0.5042; neighbours 2 Ta at 1.91 Å
O ×2 at 0.9733 0.0000 0.4920; neighbours 2 Ta at 1.93 Å
Volume 41.0 Å³ per formula unit, formation energy -498 kJ/mol

Ta2N3O
Space group P6/mmm (No. 191), 6 atoms in the conventional cell
Cell: a = 5.400 Å, c = 2.774 Å
Ta ×2 at 0.3333 0.6667 0.5000; neighbours 6 N at 2.09 Å, 2 Ta at 2.77 Å
N ×3 at 0.5000 0.0000 0.0000; neighbours 4 Ta at 2.09 Å
O ×1 at 0.0000 0.0000 0.0000
Volume 70.1 Å³ per formula unit, formation energy -244 kJ/mol
Same arrangement of atoms: Ta2CN3, Ta2N3F, Ta2BN3